# Crystal structures (computed, ±0.05 eV per atom)

### C2NS2O4F6
Space group P1 (No. 1), 60 atoms in the conventional cell
Cell: a = 5.741 Å, b = 9.620 Å, c = 15.835 Å, α = 92.41 °, β = 91.01 °, γ = 90.11 °
C ×1 at 0.2326 0.4003 0.1051
C ×1 at 0.2609 0.4020 0.4263
C ×1 at 0.8029 0.0933 0.5871
C ×1 at 0.7978 0.1076 0.9080
C ×1 at 0.7730 0.5975 0.9228
C ×1 at 0.7449 0.6048 0.5981
C ×1 at 0.2759 0.8963 0.4092
C ×1 at 0.2715 0.8981 0.0871
S ×1 at 0.4946 0.3985 0.1744
S ×1 at 0.1662 0.3739 0.3151
S ×1 at 0.5423 0.0894 0.6541
S ×1 at 0.8691 0.1434 0.7977
S ×1 at 0.5226 0.5810 0.8476
S ×1 at 0.8466 0.6354 0.7083
S ×1 at 0.3504 0.8702 0.2968
S ×1 at 0.0148 0.9077 0.1561
N ×1 at 0.4126 0.4210 0.2733
N ×1 at 0.6302 0.0765 0.7531
N ×1 at 0.6217 0.5608 0.7512
N ×1 at 0.1055 0.9269 0.2554
O ×1 at 0.6252 0.5168 0.1544
O ×1 at 0.9896 0.4723 0.2987
O ×1 at 0.4257 0.9638 0.6304
O ×1 at 0.0663 0.0623 0.7759
O ×1 at 0.4064 0.4567 0.8660
O ×1 at 0.0498 0.5547 0.7198
O ×1 at 0.5346 0.9629 0.2801
O ×1 at 0.8987 0.0314 0.1354
O ×1 at 0.5838 0.2608 0.1710
O ×1 at 0.1357 0.2284 0.3008
O ×1 at 0.4370 0.2226 0.6514
O ×1 at 0.8594 0.2897 0.7896
O ×1 at 0.4137 0.7137 0.8482
O ×1 at 0.8366 0.7809 0.7265
O ×1 at 0.3635 0.7240 0.2815
O ×1 at 0.9075 0.7744 0.1523
F ×1 at 0.3046 0.3691 0.0278
F ×1 at 0.0842 0.3672 0.4736
F ×1 at 0.7273 0.1109 0.5088
F ×1 at 0.9763 0.1527 0.9554
F ×1 at 0.6900 0.6512 0.9940
F ×1 at 0.9048 0.6558 0.5487
F ×1 at 0.4538 0.8470 0.4527
F ×1 at 0.1907 0.8700 0.0095
F ×1 at 0.1388 0.5251 0.1081
F ×1 at 0.3154 0.5339 0.4421
F ×1 at 0.9166 0.9750 0.5903
F ×1 at 0.7691 0.9728 0.9161
F ×1 at 0.8651 0.4748 0.9359
F ×1 at 0.7196 0.4702 0.5808
F ×1 at 0.2467 0.0292 0.4298
F ×1 at 0.3817 0.0182 0.0903
F ×1 at 0.0793 0.3072 0.1273
F ×1 at 0.4418 0.3228 0.4427
F ×1 at 0.9402 0.1978 0.6116
F ×1 at 0.6075 0.1745 0.9305
F ×1 at 0.9327 0.6811 0.8939
F ×1 at 0.5455 0.6688 0.5862
F ×1 at 0.0852 0.8264 0.4252
F ×1 at 0.4135 0.7984 0.1097
Volume 218.4 Å³ per formula unit, formation energy -16.75 eV per formula unit

### Ca3Ga2N4
Space group C2/c (No. 15), 36 atoms in the conventional cell
Cell: a = 10.633 Å, b = 8.321 Å, c = 5.547 Å, β = 91.13 °
Ca ×8 at 0.6161 0.3651 0.5430
Ca ×4 at 0.5000 0.1012 0.2500
Ga ×8 at 0.7026 0.1192 0.9053
N ×8 at 0.3427 0.9186 0.4325
N ×8 at 0.6177 0.6744 0.5196
Volume 122.7 Å³ per formula unit, formation energy -7.89 eV per formula unit

### Al2O3
Space group P1 (No. 1), 100 atoms in the conventional cell
Cell: a = 9.842 Å, b = 10.251 Å, c = 10.554 Å, α = 94.34 °, β = 92.37 °, γ = 93.08 °
Al: neighbours 4 to 6 O at 1.67–2.31 Å
O: neighbours 2 to 4 Al at 1.67–2.31 Å
Volume 53.0 Å³ per formula unit, formation energy -16.21 eV per formula unit

### Ba2YMn3O7
Space group Pmmm (No. 47), 13 atoms in the conventional cell
Cell: a = 3.901 Å, b = 3.943 Å, c = 11.511 Å
Ba ×2 at 0.5000 0.0000 0.3212
Y ×1 at 0.5000 0.0000 0.0000
Mn ×2 at 0.0000 0.5000 0.1542
Mn ×1 at 0.0000 0.5000 0.5000
O ×1 at 0.0000 0.0000 0.5000
O ×2 at 0.5000 0.5000 0.1216
O ×2 at 0.0000 0.0000 0.1217
O ×2 at 0.0000 0.5000 0.3346
Volume 177.1 Å³ per formula unit, formation energy -35.35 eV per formula unit

### VNO2F2
Space group P1 (No. 1), 24 atoms in the conventional cell
Cell: a = 5.583 Å, b = 7.583 Å, c = 9.860 Å, α = 89.85 °, β = 89.37 °, γ = 74.07 °
V ×1 at 0.4740 0.5154 0.8722
V ×1 at 0.9814 0.0207 0.1272
V ×1 at 0.9778 0.6264 0.7596
V ×1 at 0.4820 0.1301 0.2417
N ×1 at 0.5672 0.9925 0.7086
N ×1 at 0.0706 0.4970 0.2920
N ×1 at 0.9590 0.1867 0.5140
N ×1 at 0.4634 0.6883 0.4841
O ×1 at 0.4322 0.4922 0.0284
O ×1 at 0.9425 0.0033 0.9708
O ×1 at 0.7740 0.9153 0.6915
O ×1 at 0.2748 0.4175 0.3121
O ×1 at 0.2374 0.7084 0.8131
O ×1 at 0.7440 0.2126 0.1899
O ×1 at 0.7342 0.6330 0.8641
O ×1 at 0.2419 0.1373 0.1374
F ×1 at 0.6687 0.3133 0.8005
F ×1 at 0.1742 0.8153 0.1941
F ×1 at 0.9852 0.5841 0.5837
F ×1 at 0.4834 0.0846 0.4171
F ×1 at 0.2019 0.4018 0.8098
F ×1 at 0.7075 0.9063 0.1888
F ×1 at 0.5155 0.5270 0.5455
F ×1 at 0.0131 0.0245 0.4538
Volume 100.3 Å³ per formula unit, formation energy -8.08 eV per formula unit

### Ta2Ni3Si
Space group P6_3/mmc (No. 194), 12 atoms in the conventional cell
Cell: a = 4.827 Å, c = 7.628 Å
Ta ×4 at 0.6667 0.3333 0.4426
Si ×2 at 0.0000 0.0000 0.5000
Ni ×6 at 0.1691 0.3382 0.2500
Volume 77.0 Å³ per formula unit, formation energy -2.97 eV per formula unit

# Crystal structure (±5 kJ/mol per atom)

ScRh2Sn
Space group Fm-3m (No. 225), 16 atoms in the conventional cell
Cell: a = 6.360 Å
Sc ×4 at 0.5000 0.5000 0.5000
Sn ×4 at 0.5000 0.5000 0.0000
Rh ×8 at 0.7500 0.2500 0.7500
Volume 64.3 Å³ per formula unit, formation energy -369 kJ/mol
Same arrangement of atoms: LiZr2Re, MgNi2Sn, MgRu2Sb, Ta2WMn